# Numbers of O neighbours of Mo, 4690 sites with O alone (calculated)

| neighbours | share |
| --- | --- |
| 4 | 31% |
| 5 | 10% |
| 6 | 57% |
| other | 1% |

# Numbers of Se neighbours of Mo, 523 sites with Se alone

| neighbours | share |
| --- | --- |
| 6 | 99% |
| other | 1% |

# Numbers of Br neighbours of Na, 103 sites with Br alone

neighbours: 6, 7, 12, other
share: 85%, 9%, 3%, 3%